## Crystal structures (calculated, ±0.03 eV per atom)

### Hg7SnP4Br6
Space group P2_13 (No. 198), 72 atoms in the conventional cell
Cell: a = 12.461 Å
Sn ×4 at 0.2396 0.2604 0.7396; neighbours 6 Br at 2.72–3.36 Å
Hg ×12 at 0.1769 0.9003 0.5784; neighbours 2 P at 2.41–2.43 Å, 3 Br at 2.94–3.37 Å
Hg ×12 at 0.7534 0.9310 0.0056; neighbours 2 P at 2.40–2.42 Å, 4 Br at 3.12–3.39 Å
Hg ×4 at 0.0412 0.0412 0.0412; neighbours 2 P at 2.37 Å
P ×4 at 0.6512 0.3488 0.8488; neighbours 4 Hg at 2.37–2.41 Å
P ×4 at 0.4314 0.5686 0.0686; neighbours 4 Hg at 2.37–2.40 Å
P ×4 at 0.5306 0.5306 0.5306; neighbours 1 P at 2.19 Å, 3 Hg at 2.43 Å
P ×4 at 0.4293 0.4293 0.4293; neighbours 1 P at 2.19 Å, 3 Hg at 2.42 Å
Br ×12 at 0.3088 0.9438 0.2989; neighbours 1 Sn at 2.72 Å, 3 Hg at 3.11–3.37 Å
Br ×12 at 0.8187 0.9816 0.2586; neighbours 4 Hg at 2.94–3.39 Å, 1 Sn at 3.36 Å
Volume 483.7 Å³ per formula unit, formation energy -7.26 eV per formula unit
Same arrangement of atoms: Hg7SnAs4I6

### Rb2TlHgBr6
Space group Fm-3m (No. 225), 40 atoms in the conventional cell
Cell: a = 11.117 Å
Rb ×8 at 0.2500 0.7500 0.2500; neighbours 12 Br at 3.93 Å
Tl ×4 at 0.5000 0.5000 0.0000; neighbours 6 Br at 2.82 Å
Hg ×4 at 0.5000 0.0000 0.0000; neighbours 6 Br at 2.74 Å
Br ×24 at 0.2535 0.0000 0.0000; neighbours 1 Hg at 2.74 Å, 1 Tl at 2.82 Å, 4 Rb at 3.93 Å
Volume 343.5 Å³ per formula unit, formation energy -11.20 eV per formula unit
Same arrangement of atoms: K2CuPrBr6, Sr2DyFeO6, Cs2CuMoBr6, K2InAsI6

### Hg3S2Br2
Space group C2/m (No. 12), 56 atoms in the conventional cell
Cell: a = 17.948 Å, b = 9.173 Å, c = 10.265 Å, β = 115.83 °
Hg ×8 at 0.0725 0.2700 0.2948; neighbours 2 S at 2.41 Å, 3 Br at 2.86–3.44 Å
Hg ×8 at 0.1318 0.2660 0.0049; neighbours 2 S at 2.39 Å, 4 Br at 3.07–3.38 Å
Hg ×4 at 0.2828 0.5000 0.7133; neighbours 2 S at 2.41 Å, 3 Br at 2.84–3.21 Å
Hg ×4 at 0.4237 0.5000 0.2718; neighbours 2 S at 2.40 Å, 3 Br at 2.92–3.26 Å
S ×8 at 0.0703 0.2600 0.7465; neighbours 3 Hg at 2.39–2.41 Å
S ×8 at 0.1978 0.2608 0.2633; neighbours 3 Hg at 2.39–2.41 Å
Br ×4 at 0.2484 0.0000 0.0038; neighbours 6 Hg at 3.07–3.22 Å
Br ×4 at 0.3790 0.5000 0.5129; neighbours 5 Hg at 2.92–3.26 Å
Br ×2 at 0.0000 0.0000 0.0000; neighbours 4 Hg at 3.38 Å
Br ×2 at 0.5000 0.0000 0.0000; neighbours 8 Hg at 3.18–3.44 Å
Br ×4 at 0.1154 0.5000 0.5025; neighbours 3 Hg at 2.84–2.86 Å
Volume 190.1 Å³ per formula unit, formation energy -2.98 eV per formula unit

### Hg3S2Br2
Space group C2/m (No. 12), 56 atoms in the conventional cell
Cell: a = 17.068 Å, b = 9.311 Å, c = 9.483 Å, β = 90.38 °
Hg ×8 at 0.6240 0.7273 0.6997; neighbours 2 S at 2.43 Å, 3 Br at 2.81–3.36 Å
Hg ×4 at 0.5000 0.7351 0.0000; neighbours 2 S at 2.40 Å, 4 Br at 3.08–3.27 Å
Hg ×4 at 0.7727 0.0000 0.7181; neighbours 2 S at 2.40 Å, 3 Br at 2.88–3.38 Å
Hg ×4 at 0.9746 0.5000 0.7335; neighbours 2 S at 2.40 Å, 3 Br at 2.95–3.29 Å
Hg ×4 at 0.7500 0.7500 0.0000; neighbours 2 S at 2.40 Å, 4 Br at 3.15 Å
S ×8 at 0.9846 0.2438 0.7487; neighbours 3 Hg at 2.40–2.43 Å
S ×8 at 0.7635 0.2554 0.7479; neighbours 3 Hg at 2.40–2.43 Å
Br ×4 at 0.6145 0.5000 0.5058; neighbours 3 Hg at 2.81–2.88 Å
Br ×4 at 0.6260 0.5000 0.9748; neighbours 7 Hg at 3.08–3.38 Å
Br ×4 at 0.8739 0.5000 0.4796; neighbours 5 Hg at 2.95–3.29 Å
Br ×4 at 0.6252 0.0000 0.9824; neighbours 5 Hg at 3.16–3.27 Å
Volume 188.4 Å³ per formula unit, formation energy -2.98 eV per formula unit

### Hg2SnS2Br2
Space group P2_1/c (No. 14), 28 atoms in the conventional cell
Cell: a = 7.880 Å, b = 13.340 Å, c = 11.055 Å, β = 131.02 °
Sn ×4 at 0.2833 0.3317 0.9756; neighbours 2 S at 2.35–2.37 Å, 2 Br at 2.50 Å
Hg ×4 at 0.6985 0.3155 0.7694; neighbours 2 S at 2.48–2.79 Å, 1 Hg at 2.59 Å, 1 Br at 3.38 Å
Hg ×4 at 0.9089 0.2057 0.0238; neighbours 1 S at 2.45 Å, 1 Hg at 2.59 Å, 1 Br at 3.35 Å
S ×4 at 0.9771 0.4058 0.7282; neighbours 1 Sn at 2.37 Å, 2 Hg at 2.45–2.79 Å
S ×4 at 0.3087 0.3428 0.5152; neighbours 1 Sn at 2.35 Å, 1 Hg at 2.48 Å
Br ×4 at 0.2922 0.4172 0.1812; neighbours 1 Sn at 2.50 Å
Br ×4 at 0.6537 0.3862 0.0648; neighbours 1 Sn at 2.50 Å, 2 Hg at 3.35–3.38 Å
Volume 219.2 Å³ per formula unit, formation energy -2.61 eV per formula unit

### TlHg6S4Br5
Space group I4/m (No. 87), 64 atoms in the conventional cell
Cell: a = 14.105 Å, c = 8.661 Å
Tl ×4 at 0.5000 0.0000 0.2500; neighbours 8 Br at 3.37–3.52 Å
Hg ×16 at 0.1772 0.9630 0.7362; neighbours 2 S at 2.40 Å, 4 Br at 3.00–3.43 Å
Hg ×8 at 0.6442 0.2673 0.5000; neighbours 2 S at 2.41 Å, 3 Br at 2.82–3.34 Å
S ×16 at 0.6319 0.2990 0.2275; neighbours 3 Hg at 2.40 Å
Br ×2 at 0.5000 0.5000 0.0000; neighbours 8 Hg at 3.27 Å
Br ×2 at 0.0000 0.0000 0.0000; neighbours 8 Hg at 3.43 Å
Br ×8 at 0.6701 0.0687 0.5000; neighbours 3 Hg at 2.82–3.00 Å, 2 Tl at 3.37 Å
Br ×8 at 0.3151 0.9315 0.0000; neighbours 4 Hg at 3.03–3.34 Å, 2 Tl at 3.52 Å
Volume 430.8 Å³ per formula unit, formation energy -7.78 eV per formula unit

### Hg6Sb5Br7
Space group Pa-3 (No. 205), 72 atoms in the conventional cell
Cell: a = 12.933 Å
Hg ×24 at 0.6835 0.3011 0.0509; neighbours 2 Sb at 2.64 Å, 2 Br at 3.30–3.32 Å
Sb ×8 at 0.2651 0.2349 0.7651; neighbours 3 Hg at 2.64 Å, 1 Sb at 2.80 Å
Sb ×8 at 0.1404 0.3596 0.6404; neighbours 3 Hg at 2.65 Å, 1 Sb at 2.80 Å
Sb ×4 at 0.5000 0.5000 0.5000; neighbours 6 Br at 2.81 Å
Br ×4 at 0.0000 0.5000 0.5000
Br ×24 at 0.9471 0.2057 0.4550; neighbours 1 Sb at 2.81 Å, 2 Hg at 3.30–3.32 Å
Volume 540.8 Å³ per formula unit, formation energy -6.99 eV per formula unit

### TlHg3Sb2Br3
Space group Pbcm (No. 57), 36 atoms in the conventional cell
Cell: a = 6.573 Å, b = 13.072 Å, c = 13.036 Å
Tl ×4 at 0.5004 0.2421 0.7500; neighbours 6 Br at 3.15–3.50 Å
Hg ×4 at 0.9626 0.2500 0.0000; neighbours 2 Sb at 2.66 Å, 3 Br at 2.84–3.34 Å
Hg ×4 at 0.0343 0.9864 0.7500; neighbours 2 Sb at 2.67 Å, 2 Br at 2.84 Å
Hg ×4 at 0.5000 0.0000 0.5000; neighbours 2 Sb at 2.66 Å, 4 Br at 3.33 Å
Sb ×8 at 0.8699 0.4401 0.9434; neighbours 3 Hg at 2.66 Å, 1 Sb at 2.75 Å
Br ×4 at 0.0271 0.2042 0.7500; neighbours 3 Hg at 2.85–3.34 Å, 2 Tl at 3.15–3.50 Å
Br ×4 at 0.3976 0.0093 0.2500; neighbours 3 Hg at 2.84–3.33 Å, 2 Tl at 3.32–3.35 Å
Br ×4 at 0.3954 0.2500 0.0000; neighbours 3 Hg at 2.84–3.34 Å, 2 Tl at 3.33 Å
Volume 280.0 Å³ per formula unit, formation energy -3.96 eV per formula unit